Relaxed crystal structures (calculated, ±0.05 eV/atom)

### Eu2ZnGe3
Space group C2/m (No. 12), 24 atoms in the conventional cell
Cell: a = 9.103 Å, b = 8.400 Å, c = 8.566 Å, β = 122.01 °
Eu ×4 at 0.2585 0.5000 0.0006; neighbours 10 Ge at 3.14–3.54 Å, 2 Zn at 3.24–3.50 Å, 8 Eu at 4.19–4.70 Å
Eu ×4 at 0.0000 0.2492 0.5000; neighbours 8 Ge at 3.16–3.48 Å, 4 Zn at 3.20–3.46 Å, 8 Eu at 4.19–4.55 Å
Zn ×4 at 0.1451 0.5000 0.3325; neighbours 3 Ge at 2.43–2.44 Å, 6 Eu at 3.20–3.50 Å
Ge ×4 at 0.3563 0.5000 0.6637; neighbours 1 Zn at 2.44 Å, 2 Ge at 2.50 Å, 6 Eu at 3.14–3.48 Å
Ge ×8 at 0.3894 0.2460 0.8319; neighbours 1 Zn at 2.43 Å, 2 Ge at 2.49 Å, 6 Eu at 3.14–3.54 Å
Volume 138.8 Å³ per formula unit, formation energy -0.607 eV/atom

### EuZn2Ge2
Space group I4/mmm (No. 139), 10 atoms in the conventional cell
Cell: a = 4.297 Å, c = 10.600 Å
Eu ×2 at 0.5000 0.5000 0.5000; neighbours 8 Ge at 3.29 Å, 8 Zn at 3.41 Å, 4 Eu at 4.30 Å
Zn ×4 at 0.0000 0.5000 0.7500; neighbours 4 Ge at 2.56 Å, 4 Zn at 3.04 Å, 4 Eu at 3.41 Å
Ge ×4 at 0.0000 0.0000 0.6184; neighbours 1 Ge at 2.51 Å, 4 Zn at 2.56 Å, 4 Eu at 3.29 Å
Volume 97.9 Å³ per formula unit, formation energy -0.452 eV/atom

### EuZn2Ge2
Space group P4/nmm (No. 129), 10 atoms in the conventional cell, origin choice 2
Cell: a = 4.305 Å, c = 10.574 Å
Eu ×2 at 0.2500 0.2500 0.2506; neighbours 8 Ge at 3.28–3.41 Å, 8 Zn at 3.28–3.40 Å, 4 Eu at 4.30 Å
Zn ×2 at 0.7500 0.2500 0.5000; neighbours 4 Ge at 2.58 Å, 4 Zn at 3.04 Å, 4 Eu at 3.40 Å
Zn ×2 at 0.7500 0.7500 0.1344; neighbours 5 Ge at 2.44–2.58 Å, 4 Eu at 3.28 Å
Ge ×2 at 0.2500 0.7500 0.0000; neighbours 4 Zn at 2.58 Å, 4 Eu at 3.41 Å
Ge ×2 at 0.7500 0.7500 0.3650; neighbours 5 Zn at 2.44–2.58 Å, 4 Eu at 3.28 Å
Volume 98.0 Å³ per formula unit, formation energy -0.452 eV/atom

### EuZnGe
Space group Pmmm (No. 47), 6 atoms in the conventional cell
Cell: a = 4.302 Å, b = 4.349 Å, c = 7.468 Å
Eu ×1 at 0.0000 0.0000 0.5000; neighbours 4 Zn at 3.30 Å, 8 Ge at 3.30 Å, 8 Eu at 4.30–4.35 Å
Eu ×1 at 0.5000 0.0000 0.0000; neighbours 4 Ge at 3.30 Å, 8 Zn at 3.30 Å, 8 Eu at 4.30–4.35 Å
Zn ×2 at 0.0000 0.5000 0.8323; neighbours 2 Ge at 2.48 Å, 1 Zn at 2.50 Å, 6 Eu at 3.30 Å
Ge ×2 at 0.5000 0.5000 0.6668; neighbours 2 Zn at 2.48 Å, 1 Ge at 2.49 Å, 6 Eu at 3.30 Å
Volume 69.9 Å³ per formula unit, formation energy -0.539 eV/atom

### Eu2ZnGe3
Space group Cmce (No. 64), 48 atoms in the conventional cell
Cell: a = 8.397 Å, b = 14.526 Å, c = 9.091 Å
Eu ×8 at 0.5000 0.4985 0.2422; neighbours 10 Ge at 3.14–3.51 Å, 2 Zn at 3.22–3.52 Å, 8 Eu at 4.16–4.69 Å
Eu ×8 at 0.2500 0.2515 0.2500; neighbours 8 Ge at 3.15–3.49 Å, 4 Zn at 3.17–3.48 Å, 8 Eu at 4.16–4.55 Å
Zn ×8 at 0.5000 0.1666 0.0263; neighbours 3 Ge at 2.42–2.45 Å, 6 Eu at 3.17–3.52 Å
Ge ×8 at 0.5000 0.3316 0.9714; neighbours 1 Zn at 2.45 Å, 2 Ge at 2.50 Å, 6 Eu at 3.14–3.49 Å
Ge ×16 at 0.2458 0.4156 0.0221; neighbours 1 Zn at 2.42 Å, 2 Ge at 2.49–2.50 Å, 6 Eu at 3.16–3.51 Å
Volume 138.6 Å³ per formula unit, formation energy -0.607 eV/atom

### Eu2IrH6
Space group Fm-3m (No. 225), 36 atoms in the conventional cell
Cell: a = 7.495 Å
Eu ×8 at 0.7500 0.7500 0.7500; neighbours 12 H at 2.66 Å
H ×24 at 0.7275 0.0000 0.0000; neighbours 1 Ir at 1.71 Å, 4 Eu at 2.66 Å
Ir ×4 at 0.5000 0.5000 0.5000; neighbours 6 H at 1.71 Å
Volume 105.3 Å³ per formula unit, formation energy -0.598 eV/atom

---

Relaxed crystal structures (±1.2 kcal/mol per atom)

### Mg7Eu6H26
Space group C2/m (No. 12), 78 atoms in the conventional cell
Cell: a = 17.847 Å, b = 5.531 Å, c = 11.394 Å, β = 128.34 °
Eu ×4; neighbours 10 H at 2.39–2.85 Å
Eu ×4; neighbours 12 H at 2.46–3.14 Å
Eu ×4; neighbours 12 H at 2.39–3.06 Å
Mg ×4; neighbours 6 H at 1.87–2.11 Å
Mg ×4; neighbours 6 H at 1.87–1.99 Å
Mg ×4; neighbours 6 H at 1.88–1.92 Å
Mg ×2; neighbours 6 H at 1.88–1.92 Å
H ×8; neighbours 1 Mg at 1.91 Å, 3 Eu at 2.39–2.54 Å
H ×8; neighbours 1 Mg at 1.92 Å, 3 Eu at 2.39–2.54 Å
H ×8; neighbours 2 Mg at 1.92–1.99 Å, 3 Eu at 2.54–3.06 Å
H ×8; neighbours 2 Mg at 1.89–1.92 Å, 2 Eu at 2.56–2.64 Å
H ×4; neighbours 1 Mg at 1.87 Å, 3 Eu at 2.41–2.85 Å
H ×4; neighbours 1 Mg at 1.91 Å, 4 Eu at 2.61–2.79 Å
H ×4; neighbours 2 Mg at 1.90 Å, 2 Eu at 2.57–3.14 Å
H ×4; neighbours 3 Mg at 1.87 Å
H ×4; neighbours 2 Mg at 1.88–2.11 Å, 3 Eu at 2.52–2.81 Å
Volume 441.1 Å³ per formula unit, formation energy -407 kcal/mol

### MgEu2H6
Space group P-3m1 (No. 164), 9 atoms in the conventional cell
Cell: a = 5.385 Å, c = 4.095 Å
Eu ×2; neighbours 12 H at 2.50–2.70 Å
Mg ×1; neighbours 6 H at 1.93 Å
H ×6; neighbours 1 Mg at 1.93 Å, 4 Eu at 2.50–2.70 Å
Volume 102.8 Å³ per formula unit, formation energy -110 kcal/mol

### Mg3Eu2H10
Space group C2/m (No. 12), 60 atoms in the conventional cell
Cell: a = 17.318 Å, b = 5.608 Å, c = 7.278 Å, β = 111.12 °
Eu ×4; neighbours 12 H at 2.51–2.84 Å
Eu ×4; neighbours 12 H at 2.42–2.88 Å
Mg ×4; neighbours 6 H at 1.89–1.91 Å
Mg ×4; neighbours 6 H at 1.88–1.96 Å
Mg ×4; neighbours 6 H at 1.85–2.02 Å
H ×4; neighbours 2 Mg at 1.90–2.02 Å, 3 Eu at 2.67–2.82 Å
H ×8; neighbours 2 Mg at 1.88–1.91 Å, 2 Eu at 2.56–2.59 Å
H ×4; neighbours 2 Mg at 1.98 Å, 2 Eu at 2.55 Å
H ×4; neighbours 3 Mg at 1.85–1.89 Å
H ×4; neighbours 2 Mg at 1.90 Å, 1 Eu at 2.55 Å
H ×4; neighbours 1 Mg at 1.89 Å, 4 Eu at 2.57–2.83 Å
H ×4; neighbours 2 Mg at 1.96 Å, 4 Eu at 2.84–2.88 Å
H ×8; neighbours 1 Mg at 1.89 Å, 3 Eu at 2.42–2.55 Å
Volume 164.8 Å³ per formula unit, formation energy -147 kcal/mol

### Eu2Mo3H2Se2O17
Space group P2_1/m (No. 11), 52 atoms in the conventional cell
Cell: a = 6.824 Å, b = 7.222 Å, c = 14.173 Å, β = 99.93 °
Eu ×2; neighbours 8 O at 2.37–2.46 Å
Eu ×2; neighbours 8 O at 2.19–2.47 Å
Mo ×4; neighbours 6 O at 1.72–2.26 Å
Mo ×2; neighbours 6 O at 1.74–2.34 Å
H ×4; neighbours 1 O at 0.98 Å
Se ×2; neighbours 3 O at 1.67–1.72 Å
Se ×2; neighbours 3 O at 1.68–1.71 Å
O ×4; neighbours 1 Se at 1.72 Å, 2 Eu at 2.37–2.46 Å
O ×2; neighbours 1 Se at 1.67 Å, 1 Eu at 2.19 Å
O ×2; neighbours 1 Se at 1.68 Å, 1 Mo at 2.34 Å, 1 Eu at 2.41 Å
O ×4; neighbours 1 Se at 1.71 Å, 1 Mo at 2.26 Å, 1 Eu at 2.47 Å
O ×2; neighbours 2 Mo at 1.95 Å, 1 Eu at 2.39 Å
O ×4; neighbours 1 Mo at 1.73 Å, 1 Eu at 2.44 Å
O ×4; neighbours 1 Mo at 1.72 Å, 1 Eu at 2.40 Å
O ×4; neighbours 2 Mo at 1.89–2.07 Å
O ×2; neighbours 3 Mo at 1.92–2.17 Å
O ×2; neighbours 1 Mo at 1.74 Å, 1 Eu at 2.39 Å
O ×2; neighbours 1 Mo at 1.74 Å, 1 Eu at 2.46 Å
O ×2; neighbours 2 H at 0.98 Å, 1 Eu at 2.37 Å
Volume 344.0 Å³ per formula unit, formation energy -1199 kcal/mol

### Eu2H16S3O20
Space group C2/c (No. 15), 164 atoms in the conventional cell
Cell: a = 13.457 Å, b = 6.751 Å, c = 18.196 Å, β = 102.38 °
Eu ×8; neighbours 8 O at 2.34–2.51 Å
H ×8; neighbours 1 O at 0.97 Å
H ×8; neighbours 1 O at 0.97 Å
H ×8; neighbours 1 O at 0.98 Å
H ×8; neighbours 1 O at 0.97 Å
H ×8; neighbours 1 O at 0.98 Å
H ×8; neighbours 1 O at 0.97 Å
H ×8; neighbours 1 O at 0.97 Å
H ×8; neighbours 1 O at 0.97 Å
S ×8; neighbours 4 O at 1.46–1.50 Å
S ×4; neighbours 4 O at 1.47 Å
O ×8; neighbours 2 H at 0.97 Å, 1 Eu at 2.44 Å
O ×8; neighbours 2 H at 0.97 Å, 1 Eu at 2.39 Å
O ×8; neighbours 2 H at 0.97 Å, 1 Eu at 2.51 Å
O ×8; neighbours 2 H at 0.97 Å, 1 Eu at 2.35 Å
O ×8; neighbours 1 S at 1.47 Å, 1 Eu at 2.38 Å
O ×8; neighbours 1 S at 1.46 Å
O ×8; neighbours 1 S at 1.50 Å, 1 Eu at 2.46 Å
O ×8; neighbours 1 S at 1.46 Å, 1 Eu at 2.34 Å
O ×8; neighbours 1 S at 1.47 Å, 1 Eu at 2.34 Å
O ×8; neighbours 1 S at 1.48 Å
Volume 403.7 Å³ per formula unit, formation energy -1537 kcal/mol

### PdEuH3
Space group Pm-3m (No. 221), 5 atoms in the conventional cell
Cell: a = 3.774 Å
Eu ×1; neighbours 12 H at 2.67 Å
H ×3; neighbours 2 Pd at 1.89 Å, 4 Eu at 2.67 Å
Pd ×1; neighbours 6 H at 1.89 Å
Volume 53.7 Å³ per formula unit, formation energy -61 kcal/mol

### Eu5Sn3H
Space group I4/mcm (No. 140), 36 atoms in the conventional cell
Cell: a = 8.404 Å, c = 15.426 Å
Eu ×4; neighbours 6 Sn at 3.34–3.86 Å, 8 Eu at 3.91 Å
Eu ×16; neighbours 1 H at 2.48 Å, 5 Sn at 3.38–3.49 Å, 3 Eu at 3.66–3.91 Å
Sn ×4; neighbours 10 Eu at 3.49–3.86 Å
Sn ×8; neighbours 1 Sn at 2.90 Å, 8 Eu at 3.34–3.44 Å
H ×4; neighbours 4 Eu at 2.48 Å
Volume 272.4 Å³ per formula unit, formation energy -159 kcal/mol

### Eu3Hf
Space group I4/mmm (No. 139), 8 atoms in the conventional cell
Cell: a = 5.204 Å, c = 10.149 Å
Eu ×4; neighbours 4 Hf at 3.63 Å, 8 Eu at 3.63–3.68 Å
Eu ×2; neighbours 8 Eu at 3.63 Å, 4 Hf at 3.68 Å
Hf ×2; neighbours 12 Eu at 3.63–3.68 Å
Volume 137.4 Å³ per formula unit, formation energy 43 kcal/mol